## Relaxed crystal structures (computed, from a machine-learned potential, ±0.03 eV/atom)

### LiVSiO4
Space group Pca2_1 (No. 29), 56 atoms in the conventional cell
Cell: a = 10.094 Å, b = 5.068 Å, c = 13.277 Å
Li ×4 at 0.0362 0.4046 0.5042; neighbours 4 O at 1.99–2.02 Å
Li ×4 at 0.2127 0.0629 0.7478; neighbours 4 O at 1.95–2.01 Å
V ×4 at 0.0385 0.5813 0.7530; neighbours 4 O at 1.89–1.91 Å
V ×4 at 0.2100 0.0567 0.9989; neighbours 4 O at 1.89 Å
Si ×4 at 0.0397 0.9150 0.3757; neighbours 4 O at 1.62 Å
Si ×4 at 0.2145 0.5552 0.1285; neighbours 4 O at 1.62 Å
O ×4 at 0.9908 0.3999 0.8733; neighbours 1 Si at 1.63 Å, 1 V at 1.91 Å, 1 Li at 2.02 Å
O ×4 at 0.9703 0.0387 0.4763; neighbours 1 Si at 1.63 Å, 1 V at 1.91 Å, 1 Li at 2.00 Å
O ×4 at 0.0290 0.9487 0.7776; neighbours 1 Si at 1.63 Å, 1 V at 1.89 Å, 1 Li at 1.98 Å
O ×4 at 0.0562 0.4997 0.1344; neighbours 1 Si at 1.62 Å, 1 V at 1.89 Å, 1 Li at 2.02 Å
O ×4 at 0.1971 0.9786 0.3782; neighbours 1 Si at 1.62 Å, 1 V at 1.90 Å, 1 Li at 2.00 Å
O ×4 at 0.2302 0.4013 0.5295; neighbours 1 Si at 1.63 Å, 1 V at 1.89 Å, 1 Li at 1.99 Å
O ×4 at 0.2883 0.4448 0.2288; neighbours 1 Si at 1.63 Å, 1 V at 1.91 Å, 1 Li at 1.95 Å
O ×4 at 0.2486 0.8676 0.1194; neighbours 1 Si at 1.62 Å, 1 V at 1.91 Å, 1 Li at 2.01 Å
Volume 84.9 Å³ per formula unit, formation energy -2.703 eV/atom

### Mo3O8
Space group Cm (No. 8), 22 atoms in the conventional cell
Cell: a = 9.638 Å, b = 5.714 Å, c = 5.623 Å, β = 118.86 °
Mo ×2 at 0.5288 0.5000 0.4592; neighbours 6 O at 1.73–2.18 Å
Mo ×4 at 0.2158 0.7275 0.9887; neighbours 6 O at 1.74–2.31 Å, 1 Mo at 2.60 Å
O ×2 at 0.2775 0.5000 0.8085; neighbours 2 Mo at 1.91 Å
O ×4 at 0.0164 0.2340 0.7553; neighbours 2 Mo at 1.74–2.18 Å
O ×4 at 0.9886 0.7598 0.2483; neighbours 2 Mo at 1.73–2.31 Å
O ×2 at 0.7367 0.5000 0.2121; neighbours 2 Mo at 1.95 Å
O ×2 at 0.7390 0.5000 0.7460; neighbours 3 Mo at 1.88–2.15 Å
O ×2 at 0.2767 0.5000 0.2894; neighbours 3 Mo at 1.98–2.14 Å
Volume 135.6 Å³ per formula unit, formation energy -1.723 eV/atom

### Na2TlAgF6
Space group Fm-3m (No. 225), 40 atoms in the conventional cell
Cell: a = 8.910 Å
Na ×8 at 0.2500 0.7500 0.7500
Tl ×4 at 0.0000 0.0000 0.5000; neighbours 6 F at 2.12 Å
Ag ×4 at 0.0000 0.0000 0.0000; neighbours 6 F at 2.34 Å
F ×24 at 0.7378 0.5000 0.5000; neighbours 1 Tl at 2.12 Å, 1 Ag at 2.34 Å
Volume 176.9 Å³ per formula unit, formation energy -1.979 eV/atom